Crystal structures (computed, ±0.03 eV/atom)

### NiGe2O6
Space group C2/c (No. 15), 36 atoms in the conventional cell
Cell: a = 9.804 Å, b = 8.412 Å, c = 5.340 Å, β = 112.04 °
Ni ×4 at 0.0000 0.0775 0.2500
Ge ×8 at 0.2048 0.4037 0.2737
O ×8 at 0.1353 0.4639 0.9399
O ×8 at 0.1558 0.7969 0.7612
O ×8 at 0.4026 0.4129 0.3685
Volume 102.1 Å³ per formula unit, formation energy -1.373 eV/atom

### Co5Te4Cl2O12
Space group C2/c (No. 15), 92 atoms in the conventional cell
Cell: a = 19.564 Å, b = 5.242 Å, c = 16.313 Å, β = 125.11 °
Co ×8 at 0.0933 0.2197 0.4765
Co ×8 at 0.0083 0.7805 0.1185
Co ×4 at 0.0000 0.2361 0.2500
Te ×8 at 0.8514 0.2919 0.6213
Te ×8 at 0.1282 0.6864 0.6410
Cl ×8 at 0.7591 0.6754 0.4026
O ×8 at 0.8836 0.3417 0.7501
O ×8 at 0.0722 0.3885 0.5703
O ×8 at 0.0654 0.5079 0.8686
O ×8 at 0.4007 0.3564 0.9766
O ×8 at 0.9581 0.1639 0.3559
O ×8 at 0.9207 0.9865 0.1430
Volume 342.2 Å³ per formula unit, formation energy -1.224 eV/atom

### K3Mo10O30
Space group P1 (No. 1), 43 atoms in the conventional cell
Cell: a = 8.999 Å, b = 9.115 Å, c = 9.816 Å, α = 107.62 °, β = 104.58 °, γ = 112.86 °
K ×1 at 0.5557 0.2908 0.4960
K ×1 at 0.5852 0.5056 0.0899
K ×1 at 0.4131 0.7164 0.4559
Mo ×1 at 0.7146 0.1979 0.8921
Mo ×1 at 0.8614 0.1119 0.7127
Mo ×1 at 0.2653 0.0814 0.7037
Mo ×1 at 0.2098 0.4987 0.7144
Mo ×1 at 0.1207 0.1940 0.1231
Mo ×1 at 0.6883 0.7625 0.8312
Mo ×1 at 0.9546 0.4633 0.3255
Mo ×1 at 0.7644 0.9504 0.2755
Mo ×1 at 0.1430 0.8829 0.2751
Mo ×1 at 0.3304 0.8491 0.1177
O ×1 at 0.0618 0.7843 0.0343
O ×1 at 0.6686 0.1606 0.6782
O ×1 at 0.6784 0.7727 0.0079
O ×1 at 0.7961 0.4543 0.3944
O ×1 at 0.0900 0.1053 0.7427
O ×1 at 0.9399 0.9819 0.9688
O ×1 at 0.7516 0.8896 0.6819
O ×1 at 0.4224 0.0448 0.1123
O ×1 at 0.8360 0.1422 0.2480
O ×1 at 0.0041 0.3510 0.7038
O ×1 at 0.2363 0.0488 0.5077
O ×1 at 0.5258 0.7924 0.1889
O ×1 at 0.8103 0.3705 0.1136
O ×1 at 0.1243 0.3879 0.2459
O ×1 at 0.4608 0.6659 0.7025
O ×1 at 0.2821 0.6814 0.8986
O ×1 at 0.5007 0.2321 0.8484
O ×1 at 0.8002 0.0308 0.4754
O ×1 at 0.0775 0.6857 0.3575
O ×1 at 0.2282 0.8826 0.6973
O ×1 at 0.1176 0.4843 0.5147
O ×1 at 0.6220 0.0018 0.8977
O ×1 at 0.1943 0.1131 0.2616
O ×1 at 0.7333 0.5970 0.7604
O ×1 at 0.8981 0.8490 0.2722
O ×1 at 0.3169 0.3805 0.7362
O ×1 at 0.2948 0.2723 0.0747
O ×1 at 0.3842 0.9232 0.3382
O ×1 at 0.0753 0.6545 0.0869
O ×1 at 0.9621 0.2545 0.9361
Volume 641.5 Å³ per formula unit, formation energy -1.903 eV/atom


Crystal structure (±0.03 eV per atom)

NaY3F10
Space group P4_2/mmc (No. 131), 28 atoms in the conventional cell
Cell: a = 5.545 Å, c = 10.635 Å
Na ×2 at 0.5000 0.5000 0.0000; neighbours 12 F at 2.57–2.77 Å
Y ×2 at 0.0000 0.0000 0.0000; neighbours 10 F at 2.26–2.77 Å
Y ×4 at 0.0000 0.5000 0.7729; neighbours 11 F at 2.31–2.78 Å
F ×2 at 0.0000 0.5000 0.0000; neighbours 4 Y at 2.42–2.77 Å, 2 Na at 2.77 Å
F ×16 at 0.2396 0.2121 0.8684; neighbours 3 Y at 2.26–2.39 Å, 1 Na at 2.57 Å
F ×2 at 0.5000 0.5000 0.7500; neighbours 2 Na at 2.66 Å, 4 Y at 2.78 Å
Volume 163.5 Å³ per formula unit, formation energy -58.13 eV per formula unit